Polymorphs of KNaSO4 (calculated, ±1.1 kcal/mol)

A) P-3m1, 94.8 Å³ per formula unit, relative energy 3.1 kcal/mol; a = 5.550 Å, c = 7.110 Å
   K: 10 O at 2.49–2.99 Å
   Na: 6 O at 2.35–2.75 Å
   S: 4 O at 1.45–1.49 Å
   O: 1 S at 1.45–1.49 Å, 0 to 2 Na at 2.35–2.75 Å, 1 to 3 K at 2.49–2.99 Å

B) P3m1, 94.9 Å³ per formula unit, relative energy 0.0 kcal/mol; a = 5.548 Å, c = 7.122 Å
   K: 10 to 12 O at 2.54–3.21 Å
   Na: 6 to 7 O at 2.27–2.78 Å
   S: 4 O at 1.45–1.48 Å
   O: 1 S at 1.45–1.48 Å, 0 to 3 Na at 2.27–2.78 Å, 2 to 4 K at 2.54–3.21 Å

---

Polymorphs of K3Na (±0.6 kcal/mol)

1) Fm-3m, 241.9 Å³ per formula unit, relative energy 0.3 kcal/mol; a = 9.890 Å
   K (0.250, 0.750, 0.750): 10 K at 4.28–4.95 Å, 4 Na at 4.28 Å
   K (0.500, 0.000, 0.000): 8 K at 4.28 Å
   Na (0.000, 0.500, 0.500): 8 K at 4.28 Å
2) P6_3/mmc, 243.8 Å³ per formula unit, relative energy 0.0 kcal/mol; a = 8.872 Å, c = 7.153 Å
   K (0.171, 0.343, 0.250): 8 K at 4.31–4.56 Å, 4 Na at 4.36–4.44 Å
   Na (0.333, 0.667, 0.750): 12 K at 4.36–4.44 Å
3) Pm-3m, 243.4 Å³ per formula unit, relative energy 0.1 kcal/mol; a = 6.244 Å
   K (0.500, 0.000, 0.000): 4 Na at 4.41 Å, 8 K at 4.41 Å
   Na (0.500, 0.500, 0.500): 12 K at 4.41 Å